# Relaxed crystal structures (computed, ±0.05 eV/atom)

### TbNi2Si2
Space group I4/mmm (No. 139), 10 atoms in the conventional cell
Cell: a = 3.946 Å, c = 9.545 Å
Tb ×2 at 0.5000 0.5000 0.5000; neighbours 10 Si at 3.04–3.57 Å, 8 Ni at 3.10 Å, 4 Tb at 3.95 Å
Si ×4 at 0.5000 0.5000 0.1264; neighbours 4 Ni at 2.30 Å, 1 Si at 2.41 Å, 5 Tb at 3.04–3.57 Å
Ni ×4 at 0.5000 0.0000 0.2500; neighbours 4 Si at 2.30 Å, 4 Ni at 2.79 Å, 4 Tb at 3.10 Å
Volume 74.3 Å³ per formula unit, formation energy -0.855 eV/atom

### Sr2CuSbO6
Space group Fm-3m (No. 225), 40 atoms in the conventional cell
Cell: a = 7.833 Å
Sr ×8 at 0.7500 0.2500 0.7500; neighbours 12 O at 2.77 Å
Cu ×4 at 0.5000 0.5000 0.0000; neighbours 6 O at 1.96 Å
Sb ×4 at 0.0000 0.5000 0.0000; neighbours 6 O at 1.96 Å
O ×24 at 0.7501 0.5000 0.0000; neighbours 1 Sb at 1.96 Å, 1 Cu at 1.96 Å, 4 Sr at 2.77 Å
Volume 120.1 Å³ per formula unit, formation energy -2.075 eV/atom